## Crystal structures (calculated, from a machine-learned potential, ±5 kJ/mol per atom)

LaCrSnO6
Space group P1 (No. 1), 9 atoms in the conventional cell
Cell: a = 5.428 Å, b = 5.442 Å, c = 5.443 Å, α = 90.09 °, β = 119.88 °, γ = 119.89 °
La ×1 at 0.4983 0.7526 0.7577; neighbours 12 O at 2.39–3.06 Å
Cr ×1 at 0.9941 0.9993 0.5057; neighbours 6 O at 1.77–1.94 Å
Sn ×1 at 0.9983 0.5013 0.0086; neighbours 6 O at 2.00–2.08 Å
O ×1 at 0.4883 0.3099 0.7280; neighbours 1 Cr at 1.94 Å, 1 Sn at 2.00 Å, 2 La at 2.39–3.06 Å
O ×1 at 0.9097 0.1927 0.2149; neighbours 1 Cr at 1.89 Å, 1 Sn at 2.01 Å, 2 La at 2.46–3.01 Å
O ×1 at 0.0921 0.7954 0.7927; neighbours 1 Cr at 1.93 Å, 1 Sn at 2.00 Å, 2 La at 2.42–3.02 Å
O ×1 at 0.9788 0.2169 0.7324; neighbours 1 Cr at 1.77 Å, 1 Sn at 2.08 Å, 2 La at 2.64–2.81 Å
O ×1 at 0.0271 0.7846 0.2947; neighbours 1 Cr at 1.77 Å, 1 Sn at 2.08 Å, 2 La at 2.64–2.82 Å
O ×1 at 0.5138 0.7075 0.3072; neighbours 1 Cr at 1.88 Å, 1 Sn at 2.02 Å, 2 La at 2.51–2.96 Å
Volume 114.0 Å³ per formula unit, formation energy -1895 kJ/mol

SrIrO3
Space group Pnma (No. 62), 20 atoms in the conventional cell
Cell: a = 5.578 Å, b = 7.836 Å, c = 5.550 Å
Sr ×4 at 0.0375 0.7500 0.4931; neighbours 12 O at 2.42–3.35 Å
Ir ×4 at 0.0000 0.5000 0.0000; neighbours 6 O at 2.00 Å
O ×4 at 0.9843 0.7500 0.9262; neighbours 2 Ir at 2.00 Å, 4 Sr at 2.42–3.16 Å
O ×8 at 0.7917 0.5376 0.2918; neighbours 2 Ir at 2.01 Å, 4 Sr at 2.43–3.35 Å
Volume 60.6 Å³ per formula unit, formation energy -864 kJ/mol

Ni20AlB14
Space group Fm-3m (No. 225), 140 atoms in the conventional cell
Cell: a = 10.622 Å
Al ×4 at 0.0000 0.0000 0.5000; neighbours 12 Ni at 2.51 Å
Ni ×48 at 0.3329 0.1671 0.0000; neighbours 4 B at 2.04–2.12 Å, 9 Ni at 2.49–2.63 Å, 1 Al at 2.51 Å
Ni ×32 at 0.1216 0.8784 0.1216; neighbours 6 B at 2.13–2.25 Å, 9 Ni at 2.58–2.63 Å
B ×24 at 0.5000 0.0000 0.2759; neighbours 8 Ni at 2.12 Å
B ×32 at 0.1897 0.3103 0.1897; neighbours 3 B at 1.81 Å, 6 Ni at 2.04–2.25 Å
Volume 299.6 Å³ per formula unit, formation energy -926 kJ/mol

Ti2CrCo
Space group P4/mmm (No. 123), 4 atoms in the conventional cell
Cell: a = 4.261 Å, c = 3.001 Å
Ti ×2 at 0.0000 0.5000 0.0000; neighbours 4 Cr at 2.61 Å, 4 Co at 2.61 Å, 6 Ti at 3.00 Å
Cr ×1 at 0.5000 0.5000 0.5000; neighbours 8 Ti at 2.61 Å, 2 Cr at 3.00 Å, 4 Co at 3.01 Å
Co ×1 at 0.0000 0.0000 0.5000; neighbours 8 Ti at 2.61 Å, 2 Co at 3.00 Å, 4 Cr at 3.01 Å
Volume 54.5 Å³ per formula unit, formation energy -68 kJ/mol

RbEuCl3
Space group Pm-3m (No. 221), 5 atoms in the conventional cell
Cell: a = 5.589 Å
Rb ×1 at 0.0000 0.0000 0.0000; neighbours 12 Cl at 3.95 Å
Eu ×1 at 0.5000 0.5000 0.5000; neighbours 6 Cl at 2.79 Å
Cl ×3 at 0.0000 0.5000 0.5000; neighbours 2 Eu at 2.79 Å, 4 Rb at 3.95 Å
Volume 174.6 Å³ per formula unit, formation energy -1224 kJ/mol

CaV4Ge4O16
Space group P1 (No. 1), 25 atoms in the conventional cell
Cell: a = 4.902 Å, b = 5.248 Å, c = 11.195 Å, α = 95.64 °, β = 96.23 °, γ = 97.81 °
Ca ×1 at 0.4344 0.3880 0.5800; neighbours 9 O at 2.31–3.08 Å
V ×1 at 0.7865 0.4609 0.3500; neighbours 5 O at 1.66–1.95 Å, 1 V at 2.85 Å
V ×1 at 0.5539 0.2310 0.9458; neighbours 6 O at 1.93–2.14 Å
V ×1 at 0.5367 0.7580 0.0767; neighbours 6 O at 1.90–2.16 Å
V ×1 at 0.0113 0.8058 0.5612; neighbours 6 O at 1.75–2.23 Å, 1 V at 2.85 Å
Ge ×1 at 0.1179 0.2285 0.1487; neighbours 4 O at 1.76–1.78 Å
Ge ×1 at 0.3967 0.8341 0.3309; neighbours 6 O at 1.78–2.19 Å
Ge ×1 at 0.6407 0.9927 0.7224; neighbours 5 O at 1.74–2.04 Å, 1 Ge at 2.74 Å
Ge ×1 at 0.9753 0.7539 0.8745; neighbours 4 O at 1.74–1.78 Å, 1 Ge at 2.74 Å
O ×1 at 0.3392 0.7873 0.6585; neighbours 1 Ge at 1.74 Å, 1 V at 1.86 Å, 1 Ca at 2.32 Å
O ×1 at 0.0150 0.4879 0.4981; neighbours 2 V at 1.75–1.88 Å, 2 Ca at 2.31–3.08 Å
O ×1 at 0.3213 0.8519 0.9322; neighbours 1 Ge at 1.74 Å, 2 V at 1.98–2.14 Å
O ×1 at 0.1679 0.9521 0.4295; neighbours 1 Ge at 1.78 Å, 1 V at 1.91 Å, 1 Ca at 2.78 Å
O ×1 at 0.4643 0.2533 0.7750; neighbours 1 Ge at 1.80 Å, 1 V at 1.93 Å, 1 Ca at 2.36 Å
O ×1 at 0.2544 0.9406 0.1805; neighbours 2 Ge at 1.78–1.92 Å, 1 V at 2.16 Å
O ×1 at 0.1241 0.4668 0.2724; neighbours 2 Ge at 1.77–2.19 Å, 1 V at 1.95 Å
O ×1 at 0.3078 0.3854 0.0448; neighbours 1 Ge at 1.76 Å, 2 V at 1.93–2.10 Å
O ×1 at 0.7879 0.5886 0.9750; neighbours 1 Ge at 1.75 Å, 2 V at 2.00–2.04 Å
O ×1 at 0.8385 0.6758 0.7191; neighbours 2 Ge at 1.78–2.04 Å, 1 V at 2.17 Å, 1 Ca at 2.59 Å
O ×1 at 0.8490 0.0559 0.8687; neighbours 2 Ge at 1.78–1.81 Å, 1 V at 2.04 Å
O ×1 at 0.6307 0.6748 0.2360; neighbours 1 Ge at 1.87 Å, 2 V at 1.90–1.94 Å
O ×1 at 0.8402 0.0923 0.6093; neighbours 1 Ge at 1.76 Å, 1 V at 1.88 Å, 1 Ca at 2.70 Å
O ×1 at 0.7691 0.1161 0.0909; neighbours 1 Ge at 1.76 Å, 2 V at 2.03–2.04 Å
O ×1 at 0.6039 0.6801 0.4477; neighbours 1 Ge at 1.88 Å, 2 V at 1.89–2.23 Å, 1 Ca at 2.37 Å
O ×1 at 0.6240 0.1630 0.3501; neighbours 1 V at 1.66 Å, 1 Ge at 1.90 Å, 1 Ca at 3.02 Å
Volume 281.8 Å³ per formula unit, formation energy -5399 kJ/mol